# Crystal structures (computed, ±0.7 kcal/mol per atom)

Ba4Cu6Eu2O13
Space group Fmmm (No. 69), 100 atoms in the conventional cell
Cell: a = 7.670 Å, b = 7.819 Å, c = 23.487 Å
Ba ×16 at 0.7584 0.0000 0.5959
Eu ×8 at 0.7500 0.5000 0.7500
Cu ×16 at 0.0000 0.2516 0.6789
Cu ×8 at 0.0000 0.7604 0.5000
O ×16 at 0.0000 0.2733 0.5764
O ×16 at 0.7500 0.2500 0.6881
O ×8 at 0.0000 0.0000 0.6862
O ×8 at 0.5000 0.0000 0.6892
O ×4 at 0.0000 0.0000 0.5000
Volume 352.2 Å³ per formula unit, formation energy -1185 kcal/mol

Ba4Cu6PrEuO14
Space group Cmmm (No. 65), 52 atoms in the conventional cell
Cell: a = 7.775 Å, b = 23.310 Å, c = 3.831 Å
Ba ×4 at 0.0000 0.1596 0.5000
Ba ×4 at 0.5000 0.1591 0.5000
Pr ×2 at 0.5000 0.5000 0.5000
Eu ×2 at 0.5000 0.0000 0.5000
Cu ×8 at 0.7488 0.0746 0.0000
Cu ×4 at 0.7500 0.2500 0.0000
O ×8 at 0.7500 0.1708 0.0000
O ×4 at 0.0000 0.0637 0.0000
O ×4 at 0.5000 0.0623 0.0000
O ×8 at 0.7481 0.0630 0.5000
O ×4 at 0.5000 0.2500 0.0000
Volume 347.1 Å³ per formula unit, formation energy -1226 kcal/mol

BaSrCu3EuO7
Space group Pmm2 (No. 25), 13 atoms in the conventional cell
Cell: a = 3.767 Å, b = 3.861 Å, c = 11.529 Å
Ba ×1 at 0.0000 0.0000 0.8195
Sr ×1 at 0.0000 0.0000 0.1835
Eu ×1 at 0.0000 0.0000 0.4968
Cu ×1 at 0.5000 0.5000 0.6464
Cu ×1 at 0.5000 0.5000 0.3473
Cu ×1 at 0.5000 0.5000 0.0043
O ×1 at 0.5000 0.5000 0.8442
O ×1 at 0.5000 0.5000 0.1631
O ×1 at 0.0000 0.5000 0.6223
O ×1 at 0.0000 0.5000 0.3703
O ×1 at 0.5000 0.0000 0.6238
O ×1 at 0.5000 0.0000 0.3678
O ×1 at 0.5000 0.0000 0.0108
Volume 167.7 Å³ per formula unit, formation energy -603 kcal/mol

Ba2Cu2Eu2Ti2O11
Space group P4/mmm (No. 123), 19 atoms in the conventional cell
Cell: a = 3.878 Å, c = 15.578 Å
Ba ×2 at 0.5000 0.5000 0.7673
Eu ×1 at 0.5000 0.5000 0.0000
Eu ×1 at 0.5000 0.5000 0.5000
Ti ×2 at 0.0000 0.0000 0.6262
Cu ×2 at 0.0000 0.0000 0.1057
O ×2 at 0.0000 0.0000 0.7443
O ×4 at 0.0000 0.5000 0.6126
O ×1 at 0.0000 0.0000 0.5000
O ×4 at 0.5000 0.0000 0.0937
Volume 234.3 Å³ per formula unit, formation energy -1256 kcal/mol